Crystal structures (calculated, from a machine-learned potential, ±0.05 eV per atom)

Na10AlTa7Si12O48
Space group P1 (No. 1), 234 atoms in the conventional cell
Cell: a = 8.861 Å, b = 15.344 Å, c = 21.921 Å, α = 90.00 °, β = 89.97 °, γ = 89.96 °
Na: neighbours 6 to 8 O at 2.27–3.04 Å
Ta: neighbours 6 O at 1.87–2.07 Å
Al: neighbours 6 O at 1.87–1.99 Å
Si: neighbours 4 O at 1.59–1.65 Å
O: neighbours 1 Si at 1.59–1.65 Å, 0 to 1 Ta at 1.87–2.07 Å, 0 to 3 Na at 2.27–3.04 Å, 0 to 1 Al at 1.87–1.99 Å
Volume 993.5 Å³ per formula unit, formation energy -233.20 eV per formula unit

Na6AlTa3Si6O24
Space group P1 (No. 1), 40 atoms in the conventional cell
Cell: a = 8.833 Å, b = 8.843 Å, c = 8.866 Å, α = 119.50 °, β = 90.45 °, γ = 119.83 °
Na ×1 at 0.4990 0.9998 0.0002; neighbours 6 O at 2.37–2.53 Å
Na ×1 at 0.9889 0.9946 0.4794; neighbours 6 O at 2.33–2.70 Å
Na ×1 at 0.7532 0.1537 0.7737; neighbours 7 O at 2.34–2.86 Å
Na ×1 at 0.2355 0.8530 0.2270; neighbours 7 O at 2.29–2.85 Å
Na ×1 at 0.6150 0.4927 0.2327; neighbours 8 O at 2.28–2.92 Å
Na ×1 at 0.4062 0.5204 0.7698; neighbours 8 O at 2.34–2.87 Å
Ta ×1 at 0.3515 0.7034 0.5634; neighbours 6 O at 1.88–2.04 Å
Ta ×1 at 0.1431 0.2867 0.9334; neighbours 6 O at 1.89–2.05 Å
Ta ×1 at 0.6498 0.2960 0.4357; neighbours 6 O at 1.88–2.05 Å
Al ×1 at 0.8552 0.7093 0.0643; neighbours 6 O at 1.84–2.02 Å
Si ×1 at 0.7548 0.7841 0.7508; neighbours 4 O at 1.58–1.65 Å
Si ×1 at 0.2395 0.2037 0.2578; neighbours 4 O at 1.58–1.64 Å
Si ×1 at 0.0464 0.5183 0.7671; neighbours 4 O at 1.58–1.65 Å
Si ×1 at 0.4711 0.2206 0.7605; neighbours 4 O at 1.59–1.64 Å
Si ×1 at 0.9509 0.4941 0.2407; neighbours 4 O at 1.59–1.64 Å
Si ×1 at 0.5449 0.7886 0.2436; neighbours 4 O at 1.58–1.65 Å
O ×1 at 0.4335 0.0039 0.7241; neighbours 1 Si at 1.63 Å, 1 Ta at 1.99 Å, 2 Na at 2.37–2.53 Å
O ×1 at 0.0549 0.3302 0.7534; neighbours 1 Si at 1.65 Å, 1 Ta at 2.05 Å, 3 Na at 2.39–2.65 Å
O ×1 at 0.5628 0.9933 0.2722; neighbours 1 Si at 1.62 Å, 1 Ta at 1.99 Å, 2 Na at 2.45–2.51 Å
O ×1 at 0.9435 0.6736 0.2480; neighbours 1 Si at 1.59 Å, 1 Al at 2.02 Å, 3 Na at 2.33–2.48 Å
O ×1 at 0.7032 0.5768 0.5495; neighbours 1 Si at 1.64 Å, 1 Ta at 1.94 Å, 1 Na at 2.53 Å
O ×1 at 0.7652 0.7447 0.9048; neighbours 1 Si at 1.58 Å, 1 Al at 1.84 Å, 1 Na at 2.60 Å
O ×1 at 0.2983 0.4219 0.4520; neighbours 1 Si at 1.64 Å, 1 Ta at 1.95 Å, 1 Na at 2.51 Å
O ×1 at 0.2264 0.2496 0.1015; neighbours 1 Si at 1.64 Å, 1 Ta at 1.89 Å, 1 Na at 2.81 Å
O ×1 at 0.2395 0.6682 0.7493; neighbours 1 Si at 1.63 Å, 1 Ta at 2.00 Å, 2 Na at 2.37–2.46 Å
O ×1 at 0.2878 0.2203 0.7748; neighbours 1 Si at 1.62 Å, 1 Ta at 1.98 Å, 2 Na at 2.34–2.70 Å
O ×1 at 0.7609 0.3299 0.2500; neighbours 1 Si at 1.62 Å, 1 Ta at 2.00 Å, 2 Na at 2.37–2.41 Å
O ×1 at 0.7181 0.7793 0.2228; neighbours 1 Si at 1.58 Å, 1 Al at 1.93 Å, 2 Na at 2.28–2.38 Å
O ×1 at 0.8690 0.3862 0.5860; neighbours 1 Si at 1.64 Å, 1 Ta at 1.88 Å
O ×1 at 0.6522 0.4125 0.9372; neighbours 1 Si at 1.59 Å, 1 Al at 1.94 Å, 2 Na at 2.43–2.63 Å
O ×1 at 0.1310 0.6084 0.4103; neighbours 1 Si at 1.64 Å, 1 Ta at 1.88 Å
O ×1 at 0.3547 0.5887 0.0660; neighbours 1 Si at 1.64 Å, 1 Ta at 1.98 Å, 2 Na at 2.49–2.79 Å
O ×1 at 0.0143 0.6488 0.9474; neighbours 1 Si at 1.58 Å, 1 Al at 1.89 Å, 1 Na at 2.29 Å
O ×1 at 0.4994 0.2235 0.5793; neighbours 1 Si at 1.64 Å, 1 Ta at 1.94 Å, 2 Na at 2.85–2.87 Å
O ×1 at 0.9814 0.3525 0.0561; neighbours 1 Si at 1.63 Å, 1 Ta at 1.95 Å, 1 Na at 2.34 Å
O ×1 at 0.5002 0.7760 0.4185; neighbours 1 Si at 1.65 Å, 1 Ta at 1.95 Å, 2 Na at 2.86–2.92 Å
O ×1 at 0.5865 0.8151 0.7431; neighbours 1 Si at 1.65 Å, 1 Ta at 2.04 Å, 3 Na at 2.42–2.47 Å
O ×1 at 0.9322 0.9895 0.7686; neighbours 1 Si at 1.63 Å, 1 Ta at 1.95 Å, 2 Na at 2.61–2.63 Å
O ×1 at 0.4164 0.1877 0.2549; neighbours 1 Si at 1.64 Å, 1 Ta at 2.05 Å, 3 Na at 2.44–2.49 Å
O ×1 at 0.0636 0.0003 0.2297; neighbours 1 Si at 1.58 Å, 1 Al at 1.92 Å, 2 Na at 2.33–2.44 Å
Volume 492.7 Å³ per formula unit, formation energy -118.58 eV per formula unit

Na6AlTa3Si6O24
Space group P1 (No. 1), 120 atoms in the conventional cell
Cell: a = 8.855 Å, b = 8.857 Å, c = 21.790 Å, α = 89.90 °, β = 89.92 °, γ = 60.02 °
Na: neighbours 6 to 8 O at 2.32–3.04 Å
Ta: neighbours 6 O at 1.88–2.06 Å
Al: neighbours 6 O at 1.85–2.01 Å
Si: neighbours 4 O at 1.58–1.66 Å
O: neighbours 1 Si at 1.58–1.66 Å, 0 to 1 Al at 1.85–2.01 Å, 0 to 3 Na at 2.32–3.04 Å, 0 to 1 Ta at 1.88–2.06 Å
Volume 493.4 Å³ per formula unit, formation energy -118.65 eV per formula unit

NaTl2Al3Si3O12
Space group Cm (No. 8), 168 atoms in the conventional cell
Cell: a = 16.978 Å, b = 16.778 Å, c = 12.460 Å, β = 93.10 °
Na ×4 at 0.2916 0.6984 0.4056; neighbours 3 O at 2.22–2.39 Å
Na ×4 at 0.7201 0.6977 0.6294; neighbours 4 O at 2.20–3.02 Å
Al ×4 at 0.6918 0.3108 0.1992; neighbours 4 O at 1.72–1.76 Å
Al ×4 at 0.3202 0.3218 0.1724; neighbours 4 O at 1.73–1.75 Å
Al ×4 at 0.3959 0.6001 0.6244; neighbours 4 O at 1.75–1.79 Å
Al ×4 at 0.0752 0.0934 0.6277; neighbours 4 O at 1.70–1.82 Å
Al ×4 at 0.6725 0.3356 0.8439; neighbours 4 O at 1.71–1.75 Å
Al ×4 at 0.3053 0.3089 0.8104; neighbours 4 O at 1.71–1.79 Å
Tl ×4 at 0.0015 0.2577 0.2424; neighbours 5 O at 2.57–3.01 Å
Tl ×2 at 0.7751 0.5000 0.2712; neighbours 4 O at 2.61–2.92 Å
Tl ×2 at 0.2393 0.5000 0.2336; neighbours 3 O at 2.46–2.97 Å
Tl ×4 at 0.9919 0.2671 0.7411; neighbours 3 O at 2.34–2.73 Å
Tl ×2 at 0.7482 0.5000 0.7606; neighbours 4 O at 2.52–2.70 Å
Tl ×2 at 0.2438 0.5000 0.7195; neighbours 5 O at 2.42–3.08 Å
Si ×4 at 0.2206 0.4083 0.9876; neighbours 4 O at 1.60–1.63 Å
Si ×4 at 0.7831 0.4096 0.0248; neighbours 4 O at 1.59–1.62 Å
Si ×4 at 0.0905 0.7289 0.0041; neighbours 4 O at 1.60–1.63 Å
Si ×4 at 0.9221 0.0907 0.3728; neighbours 4 O at 1.60–1.61 Å
Si ×4 at 0.6098 0.5943 0.3988; neighbours 4 O at 1.60–1.65 Å
Si ×4 at 0.9078 0.2775 0.9917; neighbours 4 O at 1.61–1.63 Å
O ×4 at 0.0002 0.3024 0.0096; neighbours 2 Si at 1.63 Å, 1 Tl at 3.00 Å
O ×4 at 0.1454 0.3497 0.9961; neighbours 2 Si at 1.62 Å
O ×2 at 0.8142 0.5000 0.0456; neighbours 2 Si at 1.62 Å, 1 Tl at 2.92 Å
O ×2 at 0.1885 0.5000 0.9855; neighbours 2 Si at 1.63 Å
O ×4 at 0.8872 0.2284 0.0976; neighbours 1 Si at 1.61 Å, 1 Al at 1.73 Å, 1 Tl at 2.62 Å
O ×4 at 0.1120 0.2245 0.1161; neighbours 1 Si at 1.62 Å, 1 Al at 1.76 Å, 1 Tl at 2.57 Å
O ×4 at 0.7499 0.6182 0.1378; neighbours 1 Si at 1.61 Å, 1 Al at 1.75 Å, 1 Tl at 2.61 Å
O ×4 at 0.2746 0.5998 0.0997; neighbours 1 Si at 1.63 Å, 1 Al at 1.75 Å, 1 Tl at 2.46 Å
O ×4 at 0.2512 0.7319 0.2390; neighbours 2 Al at 1.72 Å, 1 Na at 2.22 Å
O ×4 at 0.8799 0.1453 0.2813; neighbours 1 Si at 1.60 Å, 1 Al at 1.74 Å, 1 Na at 2.39 Å, 1 Tl at 2.86 Å
O ×4 at 0.6568 0.6425 0.3115; neighbours 1 Si at 1.60 Å, 1 Al at 1.74 Å
O ×4 at 0.0157 0.1052 0.3686; neighbours 2 Si at 1.61–1.63 Å, 1 Tl at 3.01 Å
O ×2 at 0.6344 0.5000 0.3870; neighbours 2 Si at 1.65 Å, 1 Tl at 2.86 Å
O ×2 at 0.4005 0.5000 0.3392; neighbours 2 Si at 1.61 Å, 1 Tl at 2.97 Å
O ×4 at 0.3833 0.6151 0.4823; neighbours 1 Si at 1.60 Å, 1 Al at 1.79 Å, 1 Na at 2.27 Å
O ×4 at 0.1290 0.1319 0.5163; neighbours 1 Si at 1.61 Å, 1 Al at 1.82 Å, 1 Na at 2.31 Å
O ×4 at 0.9887 0.1423 0.6576; neighbours 2 Al at 1.74–1.76 Å, 1 Tl at 2.34 Å
O ×2 at 0.5504 0.5000 0.5855; neighbours 2 Al at 1.70 Å
O ×2 at 0.3754 0.5000 0.6538; neighbours 2 Al at 1.76 Å, 1 Tl at 2.42 Å
O ×4 at 0.3255 0.6609 0.6814; neighbours 2 Al at 1.74 Å, 1 Na at 3.02 Å, 1 Tl at 3.08 Å
O ×4 at 0.6465 0.3917 0.7304; neighbours 2 Al at 1.73 Å, 1 Na at 2.36 Å, 1 Tl at 2.52 Å
O ×4 at 0.7379 0.2669 0.7991; neighbours 2 Al at 1.71 Å, 1 Na at 2.20 Å
O ×4 at 0.8917 0.2288 0.8818; neighbours 1 Si at 1.61 Å, 1 Al at 1.79 Å, 1 Tl at 2.59 Å
O ×4 at 0.0950 0.2149 0.9010; neighbours 1 Si at 1.60 Å, 1 Al at 1.75 Å, 1 Tl at 2.73 Å
O ×4 at 0.7168 0.5935 0.9297; neighbours 1 Si at 1.59 Å, 1 Al at 1.74 Å, 1 Tl at 2.70 Å
O ×4 at 0.2685 0.6101 0.8837; neighbours 1 Si at 1.60 Å, 1 Al at 1.77 Å, 1 Tl at 2.77 Å
O ×4 at 0.8595 0.3601 0.9921; neighbours 2 Si at 1.61 Å
Volume 443.0 Å³ per formula unit, formation energy -58.82 eV per formula unit

NaAlTi3O8
Space group Cm (No. 8), 26 atoms in the conventional cell
Cell: a = 12.075 Å, b = 3.760 Å, c = 6.413 Å, β = 108.04 °
Na ×2 at 0.5153 0.5000 0.0478; neighbours 9 O at 2.41–3.00 Å
Ti ×2 at 0.6035 0.0000 0.7168; neighbours 6 O at 1.77–2.23 Å
Ti ×2 at 0.8969 0.5000 0.2978; neighbours 6 O at 1.83–2.11 Å
Ti ×2 at 0.7972 0.5000 0.6991; neighbours 6 O at 1.77–2.19 Å
Al ×2 at 0.7033 0.0000 0.3035; neighbours 6 O at 1.85–2.04 Å
O ×2 at 0.5552 0.0000 0.3519; neighbours 2 Ti at 1.83–2.23 Å, 1 Al at 1.91 Å, 2 Na at 2.64 Å
O ×2 at 0.9410 0.5000 0.6276; neighbours 3 Ti at 1.87–2.01 Å
O ×2 at 0.6306 0.0000 0.0040; neighbours 1 Ti at 1.77 Å, 1 Al at 1.85 Å, 2 Na at 2.41 Å
O ×2 at 0.8702 0.5000 0.9840; neighbours 2 Ti at 1.77–1.94 Å, 2 Na at 2.52 Å
O ×2 at 0.7618 0.0000 0.6379; neighbours 3 Ti at 1.94–2.12 Å, 1 Al at 2.04 Å
O ×2 at 0.7302 0.5000 0.3405; neighbours 2 Al at 1.91 Å, 2 Ti at 2.11–2.19 Å, 1 Na at 2.69 Å
O ×2 at 0.8588 0.0000 0.2868; neighbours 1 Al at 1.91 Å, 2 Ti at 1.93 Å, 1 Na at 2.78 Å
O ×2 at 0.6358 0.5000 0.7026; neighbours 3 Ti at 1.93–1.96 Å, 1 Na at 3.00 Å
Volume 138.4 Å³ per formula unit, formation energy -41.47 eV per formula unit

Na2Al2Sb3
Space group P2_1/c (No. 14), 56 atoms in the conventional cell
Cell: a = 14.006 Å, b = 7.191 Å, c = 15.284 Å, β = 90.28 °
Na ×4 at 0.5618 0.9321 0.0956; neighbours 5 Sb at 3.06–3.60 Å, 2 Al at 3.28–3.54 Å, 3 Na at 3.53–3.97 Å
Na ×4 at 0.0801 0.9589 0.3877; neighbours 5 Sb at 3.21–3.45 Å, 2 Al at 3.25–3.42 Å, 3 Na at 3.94–4.04 Å
Na ×4 at 0.3513 0.9326 0.4787; neighbours 6 Sb at 3.17–3.63 Å, 1 Al at 3.47 Å, 3 Na at 3.96–4.04 Å
Na ×4 at 0.8649 0.5467 0.5122; neighbours 6 Sb at 3.19–3.35 Å, 1 Al at 3.50 Å, 3 Na at 3.86–4.02 Å
Al ×4 at 0.3136 0.2896 0.1611; neighbours 4 Sb at 2.65–2.76 Å, 1 Na at 3.47 Å
Al ×4 at 0.5916 0.2272 0.7610; neighbours 4 Sb at 2.67–2.73 Å, 2 Na at 3.28–3.54 Å
Al ×4 at 0.1877 0.7344 0.6686; neighbours 4 Sb at 2.64–2.73 Å, 1 Na at 3.50 Å
Al ×4 at 0.9052 0.7072 0.7714; neighbours 4 Sb at 2.66–2.69 Å, 2 Na at 3.25–3.42 Å
Sb ×4 at 0.1579 0.4536 0.0811; neighbours 3 Al at 2.64–2.76 Å, 4 Na at 3.21–3.37 Å
Sb ×4 at 0.9714 0.4701 0.3316; neighbours 3 Al at 2.66 Å, 3 Na at 3.19–3.43 Å
Sb ×4 at 0.3378 0.9520 0.0962; neighbours 3 Al at 2.65–2.73 Å, 4 Na at 3.14–3.36 Å
Sb ×4 at 0.2499 0.8266 0.8309; neighbours 2 Al at 2.71–2.73 Å, 1 Sb at 2.89 Å, 4 Na at 3.25–3.35 Å
Sb ×4 at 0.4788 0.4766 0.1564; neighbours 3 Al at 2.67 Å, 3 Na at 3.17–3.60 Å
Sb ×4 at 0.2538 0.2280 0.8266; neighbours 2 Al at 2.67 Å, 1 Sb at 2.89 Å, 4 Na at 3.06–3.63 Å
Volume 192.4 Å³ per formula unit, formation energy -2.74 eV per formula unit

* * *

Polymorphs of NaAlO2 (±7 meV/atom)

1) R-3m, 37.2 Å³ per formula unit, relative energy 27 meV/atom; a = 2.856 Å, c = 15.796 Å
   Na (0.000, 0.000, 0.000): 6 O at 2.32 Å
   Al (0.667, 0.333, 0.833): 6 O at 1.93 Å
   O (0.333, 0.667, 0.897): 3 Al at 1.93 Å, 3 Na at 2.32 Å
2) Pna2_1, 48.8 Å³ per formula unit, relative energy 0 meV/atom; a = 5.384 Å, b = 6.974 Å, c = 5.195 Å
   Na (0.931, 0.623, 0.484): 5 O at 2.30–2.92 Å
   Al (0.062, 0.874, 0.000): 4 O at 1.75 Å
   O (0.377, 0.827, 0.929): 2 Al at 1.76 Å, 3 Na at 2.32–2.92 Å
   O (0.033, 0.921, 0.332): 2 Al at 1.75 Å, 2 Na at 2.30 Å

* * *

ZNiAl2 (Fm-3m), Z = Fe, Ru and Os (±5 kJ/mol per atom)

FeNiAl2: a 5.739 Å; Z–Al distance 2.49 Å; formation energy from the elements -178 kJ/mol. RuNiAl2: a 5.852 Å; Z–Al distance 2.53 Å; formation energy from the elements -267 kJ/mol. OsNiAl2: a 5.883 Å; Z–Al distance 2.55 Å; formation energy from the elements -200 kJ/mol.

* * *

Polymorphs of Ni2AlO4 (±7 meV/atom)

a) C2/c, 65.7 Å³ per formula unit, energy above the lowest 9 meV/atom
   Al: 4 O at 1.79 Å
   Ni: 6 O at 1.88–2.11 Å
   Ni: 6 O at 2.01–2.04 Å
   O: 1 Al at 1.80 Å, 3 Ni at 1.91–2.11 Å
   O: 1 Al at 1.79 Å, 3 Ni at 1.88–2.04 Å
b) I4_1/a, 61.2 Å³ per formula unit, energy above the lowest 223 meV/atom
   Al: 4 O at 1.88 Å
   Ni: 4 O at 1.83–1.86 Å
   O: 2 Ni at 1.83–1.86 Å, 1 Al at 1.88 Å
c) C2/c, 65.8 Å³ per formula unit, energy above the lowest 0 meV/atom
   Al: 6 O at 1.88–1.92 Å
   Ni: 4 O at 1.94–1.95 Å
   Ni: 6 O at 1.88–2.10 Å
   O: 1 Al at 1.88 Å, 3 Ni at 1.90–2.10 Å
   O: 2 Ni at 1.88–1.95 Å, 2 Al at 1.89–1.92 Å